# Crystal structures (calculated, ±0.05 eV/atom)

HoZn3P3
Space group P6_3/mmc (No. 194), 14 atoms in the conventional cell
Cell: a = 3.976 Å, c = 19.702 Å
Ho ×2 at 0.0000 0.0000 0.5000
Zn ×2 at 0.6667 0.3333 0.2500
Zn ×4 at 0.6667 0.3333 0.6283
P ×4 at 0.6667 0.3333 0.0825
P ×2 at 0.6667 0.3333 0.7500
Volume 134.9 Å³ per formula unit, formation energy −0.726 eV/atom

HoPb3
Space group Pm-3m (No. 221), 4 atoms in the conventional cell
Cell: a = 4.767 Å
Ho ×1 at 0.0000 0.0000 0.0000
Pb ×3 at 0.0000 0.5000 0.5000
Volume 108.3 Å³ per formula unit, formation energy −0.407 eV/atom

Ho5Pb4
Space group Pnma (No. 62), 36 atoms in the conventional cell
Cell: a = 8.049 Å, b = 15.330 Å, c = 8.095 Å
Ho ×8 at 0.6228 0.6202 0.1573
Ho ×8 at 0.4629 0.5991 0.6762
Ho ×4 at 0.7901 0.7500 0.4967
Pb ×8 at 0.7194 0.4562 0.9688
Pb ×4 at 0.4274 0.7500 0.3765
Pb ×4 at 0.6519 0.7500 0.8488
Volume 249.7 Å³ per formula unit, formation energy −0.753 eV/atom